# MgHg2 polymorphs (calculated, from a machine-learned potential, ±7 meV/atom)

1) C2/c, 62.2 Å³ per formula unit, relative energy 0 meV/atom; a = 8.838 Å, b = 5.046 Å, c = 6.638 Å, β = 122.8 °
   Mg (0.000, 0.894, 0.250): 10 Hg at 2.92–3.24 Å, 2 Mg at 3.49 Å
   Hg (0.835, 0.392, 0.259): 5 Hg at 2.91–3.25 Å, 5 Mg at 2.92–3.24 Å
2) I4/mmm, 61.9 Å³ per formula unit, relative energy 26 meV/atom; a = 3.249 Å, c = 11.733 Å
   Mg (0.500, 0.500, 0.500): 8 Hg at 2.95 Å, 4 Mg at 3.25 Å
   Hg (0.000, 0.000, 0.342): 4 Mg at 2.95 Å, 8 Hg at 3.15–3.25 Å
3) C2/m, 62.1 Å³ per formula unit, relative energy 28 meV/atom; a = 11.359 Å, b = 3.270 Å, c = 6.978 Å, β = 106.5 °
   Mg (0.477, 0.500, 0.220): 9 Hg at 2.93–3.34 Å, 3 Mg at 3.26 Å
   Hg (0.355, 0.000, 0.456): 4 Mg at 2.93–3.00 Å, 8 Hg at 3.10–3.27 Å
   Hg (0.329, 0.000, 0.888): 5 Mg at 2.94–3.34 Å, 7 Hg at 3.11–3.27 Å
4) Cmcm, 62.0 Å³ per formula unit, relative energy 22 meV/atom; a = 3.391 Å, b = 14.922 Å, c = 4.904 Å
   Mg (0.000, 0.891, 0.750): 10 Hg at 2.98–3.09 Å, 2 Mg at 3.39 Å
   Hg (0.500, 0.726, 0.750): 4 Mg at 2.99 Å, 6 Hg at 3.05–3.07 Å
   Hg (0.000, 0.555, 0.750): 4 Hg at 2.96–3.05 Å, 6 Mg at 2.98–3.09 Å
5) I4/mmm, 62.0 Å³ per formula unit, relative energy 0 meV/atom; a = 3.783 Å, c = 8.660 Å
   Mg (0.500, 0.500, 0.500): 10 Hg at 2.89–3.04 Å
   Hg (0.500, 0.500, 0.166): 5 Hg at 2.88–3.04 Å, 5 Mg at 2.89–3.04 Å
6) C2/m, 63.2 Å³ per formula unit, relative energy 27 meV/atom; a = 12.938 Å, b = 3.462 Å, c = 6.000 Å, β = 109.8 °
   Mg (0.657, 0.500, 0.088): 8 Hg at 2.87–3.13 Å, 4 Mg at 3.41–3.46 Å
   Hg (0.674, 0.500, 0.622): 4 Mg at 2.87–3.13 Å, 6 Hg at 3.03–3.30 Å
   Hg (0.510, 0.000, 0.257): 4 Mg at 2.98 Å, 6 Hg at 3.00–3.23 Å

* * *

# MgHg22N6 polymorphs

A) P-1, 609.4 Å³ per formula unit, relative energy 0 meV/atom
   Mg: 6 N at 2.14–2.45 Å
   Hg: 0 to 2 N at 2.08–2.60 Å, 2 to 7 Hg at 2.62–3.29 Å
   N: 3 to 4 Hg at 2.08–2.60 Å, 1 Mg at 2.14–2.45 Å

B) P-1, 605.3 Å³ per formula unit, relative energy 22 meV/atom
   Mg: 4 N at 2.07–2.23 Å, 2 Hg at 3.04 Å
   Hg: 0 to 3 N at 2.05–2.84 Å, 1 to 8 Hg at 2.60–3.28 Å, 0 to 1 Mg at 3.04 Å
   N: 4 Hg at 2.05–2.84 Å, 0 to 1 Mg at 2.07–2.23 Å

* * *

# MgHg2Bi4O12 polymorphs (±3 kcal/mol)

a) P2, 277.1 Å³ per formula unit, relative energy 16.8 kcal/mol; a = 5.175 Å, b = 10.218 Å, c = 5.240 Å, β = 90.5 °
   Mg: 4 O at 1.91 Å
   Hg: 6 O at 2.30–2.41 Å
   Bi: 6 O at 2.08–2.58 Å
   O: 0 to 1 Mg at 1.91 Å, 2 Bi at 2.08–2.58 Å, 1 Hg at 2.30–2.41 Å
b) P1, 283.0 Å³ per formula unit, relative energy 1.6 kcal/mol; a = 5.369 Å, b = 5.652 Å, c = 10.072 Å, α = 80.8 °, β = 78.7 °, γ = 71.7 °
   Mg: 5 O at 2.00–2.18 Å
   Hg: 4 to 6 O at 2.08–2.56 Å
   Bi: 5 to 6 O at 2.00–2.66 Å
   O: 1 to 2 Bi at 2.00–2.66 Å, 0 to 1 Mg at 2.00–2.18 Å, 0 to 1 Hg at 2.08–2.56 Å
c) P2, 271.2 Å³ per formula unit, relative energy 0.8 kcal/mol; a = 5.150 Å, b = 9.983 Å, c = 5.275 Å, β = 90.2 °
   Mg: 6 O at 1.98–2.23 Å
   Hg: 6 O at 2.19–2.40 Å
   Bi: 6 O at 2.05–2.64 Å
   O: 2 Bi at 2.05–2.64 Å, 1 Hg at 2.19–2.40 Å, 0 to 1 Mg at 1.98–2.23 Å
d) P1, 273.7 Å³ per formula unit, relative energy 0.0 kcal/mol; a = 5.149 Å, b = 5.193 Å, c = 10.254 Å, α = 89.0 °, β = 90.0 °, γ = 86.8 °
   Mg: 4 O at 1.93–2.00 Å
   Hg: 4 to 6 O at 2.04–2.61 Å
   Bi: 6 O at 2.06–2.60 Å
   O: 2 Bi at 2.06–2.60 Å, 0 to 1 Hg at 2.04–2.61 Å, 0 to 1 Mg at 1.93–2.00 Å

* * *

# MgHg2Sb4O12 polymorphs

a) P2, 247.9 Å³ per formula unit, energy above the lowest 39.2 kcal/mol; a = 4.838 Å, b = 10.536 Å, c = 4.869 Å, β = 92.6 °
   Mg: 4 O at 2.00–2.03 Å
   Hg: 4 to 6 O at 2.10–2.31 Å
   Sb: 4 to 6 O at 1.95–2.17 Å
   O: 1 to 2 Sb at 1.95–2.17 Å, 0 to 1 Hg at 2.10–2.31 Å, 0 to 1 Mg at 2.00–2.03 Å

b) Fmm2, 251.4 Å³ per formula unit, energy above the lowest 0.0 kcal/mol; a = 6.733 Å, b = 6.878 Å, c = 21.720 Å
   Mg: 4 O at 1.94–2.00 Å
   Hg: 4 to 6 O at 2.13–2.34 Å
   Sb: 4 to 6 O at 1.94–2.12 Å
   O: 1 to 2 Sb at 1.94–2.12 Å, 0 to 1 Hg at 2.13–2.34 Å, 0 to 1 Mg at 1.94–2.00 Å

c) P1, 249.7 Å³ per formula unit, energy above the lowest 26.9 kcal/mol; a = 4.941 Å, b = 5.100 Å, c = 10.029 Å, α = 83.1 °, β = 84.3 °, γ = 88.7 °
   Mg: 4 O at 1.90–1.95 Å
   Hg: 4 to 6 O at 2.08–2.52 Å
   Sb: 3 to 6 O at 1.92–2.15 Å
   O: 1 to 2 Sb at 1.92–2.15 Å, 0 to 1 Hg at 2.08–2.52 Å, 0 to 1 Mg at 1.90–1.95 Å

* * *

# MgHg2Ti2O6 polymorphs (±7 meV/atom)

1) R3, 178.4 Å³ per formula unit, energy above the lowest 74 meV/atom
   Mg: 6 O at 2.09 Å
   Ti: 3 to 6 O at 1.79–2.15 Å, 0 to 1 Hg at 2.67 Å
   Hg: 3 O at 2.14–2.51 Å, 0 to 1 Ti at 2.67 Å
   O: 1 to 2 Ti at 1.79–2.15 Å, 1 Mg at 2.09 Å, 0 to 2 Hg at 2.14–2.51 Å

2) P1, 161.6 Å³ per formula unit, energy above the lowest 0 meV/atom
   Mg: 4 O at 1.96–2.02 Å
   Ti: 4 to 5 O at 1.73–2.05 Å
   Hg: 1 to 5 O at 2.06–2.78 Å
   O: 1 to 2 Ti at 1.73–2.05 Å, 0 to 2 Hg at 2.06–2.78 Å, 0 to 1 Mg at 1.96–2.02 Å

* * *

# MgHg3 polymorphs (±0.6 kcal/mol)

a) Pm-3m, 84.2 Å³ per formula unit, relative energy 0.0 kcal/mol
   Mg: 12 Hg at 3.10 Å
   Hg: 8 Hg at 3.10 Å, 4 Mg at 3.10 Å
b) Imm2, 86.1 Å³ per formula unit, relative energy 1.9 kcal/mol
   Mg: 10 Hg at 2.91–3.35 Å, 2 Mg at 3.24 Å
   Hg: 3 Mg at 2.96–3.35 Å, 7 Hg at 3.04–3.24 Å
   Hg: 4 Mg at 2.91–3.15 Å, 4 Hg at 3.04–3.24 Å
c) P6_3/mmc, 88.2 Å³ per formula unit, relative energy 2.8 kcal/mol
   Mg: 11 Hg at 2.80–3.18 Å
   Hg: 4 Mg at 2.82–3.18 Å, 7 Hg at 3.03–3.18 Å
   Hg: 3 Mg at 2.80 Å, 6 Hg at 3.18 Å
d) Pmm2, 85.4 Å³ per formula unit, relative energy 1.4 kcal/mol
   Mg: 10 Hg at 2.94–3.20 Å, 2 Mg at 3.46 Å
   Hg: 6 Hg at 2.98–3.25 Å, 4 Mg at 3.00 Å
   Hg: 2 Mg at 2.94 Å, 8 Hg at 3.04–3.25 Å
   Hg: 6 Hg at 2.98–3.04 Å, 4 Mg at 3.12–3.20 Å
e) I4/mmm, 84.2 Å³ per formula unit, relative energy 0.7 kcal/mol
   Mg: 12 Hg at 3.10 Å
   Hg: 8 Hg at 3.10 Å, 4 Mg at 3.10 Å
   Hg: 8 Hg at 3.10 Å, 4 Mg at 3.10 Å